Crystal structures (computed, ±1.2 kcal/mol per atom)

### Li4Sr3Ge2N6
Space group C2/m (No. 12), 30 atoms in the conventional cell
Cell: a = 6.110 Å, b = 9.990 Å, c = 6.291 Å, β = 91.34 °
Sr ×4; neighbours 8 N at 2.61–3.42 Å
Sr ×2; neighbours 6 N at 2.71–2.93 Å
Li ×8; neighbours 4 N at 1.98–2.43 Å
Ge ×4; neighbours 4 N at 1.83–2.01 Å, 1 Ge at 2.66 Å
N ×8; neighbours 1 Ge at 1.83 Å, 3 Li at 1.98–2.15 Å, 3 Sr at 2.61–2.77 Å
N ×4; neighbours 2 Ge at 1.94–2.01 Å, 2 Li at 2.43 Å, 5 Sr at 2.77–3.42 Å
Volume 191.9 Å³ per formula unit, formation energy -243 kcal/mol

### HgAsO4
Space group P2_1/c (No. 14), 24 atoms in the conventional cell
Cell: a = 4.805 Å, b = 9.603 Å, c = 8.694 Å, β = 123.34 °
Hg ×4; neighbours 6 O at 2.10–2.68 Å
As ×4; neighbours 4 O at 1.68–1.71 Å
O ×4; neighbours 1 As at 1.71 Å, 2 Hg at 2.10–2.68 Å
O ×4; neighbours 1 As at 1.70 Å, 1 Hg at 2.13 Å
O ×4; neighbours 1 As at 1.68 Å, 1 Hg at 2.17 Å
O ×4; neighbours 1 As at 1.70 Å, 2 Hg at 2.10–2.55 Å
Volume 83.8 Å³ per formula unit, formation energy -105 kcal/mol

Crystal structures (±0.03 eV/atom)

Cs2LiCeF6
Space group Fm-3m (No. 225), 40 atoms in the conventional cell
Cell: a = 8.893 Å
Cs ×8 at 0.7500 0.7500 0.2500
Li ×4 at 0.5000 0.0000 0.5000
Ce ×4 at 0.0000 0.0000 0.5000
F ×24 at 0.7579 0.0000 0.0000
Volume 175.8 Å³ per formula unit, formation energy -3.530 eV/atom
Same arrangement of atoms: K2LiTaCl6, Pb2FeNbO6, ZnY2SnO6, Ba2ZnPuO6

Ca9Ga10Nb2Si6O42
Space group P1 (No. 1), 69 atoms in the conventional cell
Cell: a = 9.375 Å, b = 9.462 Å, c = 9.515 Å, α = 94.44 °, β = 95.37 °, γ = 94.06 °
Ca: neighbours 7 to 8 O at 2.28–3.03 Å
Nb: neighbours 6 O at 1.95–1.99 Å
Ga: neighbours 4 to 6 O at 1.80–2.25 Å
Si: neighbours 4 O at 1.59–1.65 Å
O: neighbours 0 to 1 Si at 1.59–1.65 Å, 1 to 3 Ca at 2.28–3.03 Å, 0 to 3 Ga at 1.80–2.25 Å, 0 to 1 Nb at 1.95–1.99 Å
Volume 835.2 Å³ per formula unit, formation energy -2.881 eV/atom